Relaxed crystal structures (computed, from a machine-learned potential, ±0.05 eV per atom)

Sr6Ga5N
Space group R-3c (No. 167), 72 atoms in the conventional cell
Cell: a = 7.535 Å, c = 40.188 Å
Sr ×36 at 0.4329 0.9878 0.2027
Ga ×18 at 0.8763 0.3333 0.0833
Ga ×12 at 0.6667 0.3333 0.1387
N ×6 at 0.3333 0.6667 0.1667
Volume 329.3 Å³ per formula unit, formation energy -6.44 eV per formula unit

---

CsH5P2O8
Space group P2_1/c (No. 14), 64 atoms in the conventional cell
Cell: a = 10.693 Å, b = 7.703 Å, c = 9.513 Å, β = 96.55 °
Cs ×4 at 0.7716 0.3196 0.9470
P ×4 at 0.5563 0.8005 0.8221
P ×4 at 0.9254 0.8170 0.7552
H ×4 at 0.5714 0.6920 0.0327
H ×4 at 0.5751 0.5113 0.6671
H ×4 at 0.7296 0.9512 0.8022
H ×4 at 0.8988 0.7300 0.9680
H ×4 at 0.0590 0.0109 0.8434
O ×4 at 0.5646 0.7201 0.6807
O ×4 at 0.6504 0.9491 0.8586
O ×4 at 0.5737 0.6514 0.9330
O ×4 at 0.4244 0.8817 0.8383
O ×4 at 0.9396 0.7105 0.6253
O ×4 at 0.8364 0.9688 0.7321
O ×4 at 0.8820 0.6875 0.8681
O ×4 at 0.0588 0.8838 0.8199
Volume 194.6 Å³ per formula unit, formation energy -30.39 eV per formula unit

* * *

Relaxed crystal structures (±1.2 kcal/mol per atom)

NaLi2MnCPO7
Space group P1 (No. 1), 52 atoms in the conventional cell
Cell: a = 6.607 Å, b = 8.645 Å, c = 9.900 Å, α = 90.59 °, β = 90.24 °, γ = 91.45 °
Na ×1 at 0.2117 0.0984 0.1324; neighbours 7 O at 2.24–2.70 Å
Na ×1 at 0.3157 0.0948 0.6342; neighbours 7 O at 2.26–2.73 Å
Na ×1 at 0.9920 0.2410 0.3893; neighbours 6 O at 2.27–2.53 Å
Na ×1 at 0.5108 0.7474 0.6091; neighbours 6 O at 2.25–2.46 Å
Li ×1 at 0.4347 0.3079 0.3888; neighbours 4 O at 1.94–2.09 Å
Li ×1 at 0.0533 0.2982 0.8801; neighbours 5 O at 1.96–2.47 Å
Li ×1 at 0.4643 0.2800 0.9084; neighbours 4 O at 2.04–2.07 Å
Li ×1 at 0.5676 0.7050 0.1172; neighbours 4 O at 1.97–2.10 Å
Li ×1 at 0.9903 0.7495 0.0881; neighbours 5 O at 2.03–2.36 Å
Li ×1 at 0.9470 0.7102 0.6159; neighbours 4 O at 1.95–2.02 Å
Li ×1 at 0.8672 0.8963 0.3434; neighbours 4 O at 1.94–2.10 Å
Li ×1 at 0.6516 0.9199 0.8508; neighbours 5 O at 1.95–2.48 Å
Mn ×1 at 0.7595 0.3470 0.1093; neighbours 5 O at 2.10–2.16 Å
Mn ×1 at 0.7259 0.3536 0.6167; neighbours 5 O at 2.08–2.18 Å
Mn ×1 at 0.2222 0.6577 0.3859; neighbours 6 O at 2.08–2.31 Å
Mn ×1 at 0.2704 0.6618 0.8922; neighbours 6 O at 2.08–2.34 Å
P ×1 at 0.2522 0.4326 0.1461; neighbours 4 O at 1.53 Å
P ×1 at 0.2334 0.4285 0.6554; neighbours 4 O at 1.53–1.55 Å
P ×1 at 0.7339 0.5763 0.3504; neighbours 4 O at 1.52–1.55 Å
P ×1 at 0.7561 0.5739 0.8567; neighbours 4 O at 1.52–1.55 Å
C ×1 at 0.7441 0.0234 0.1171; neighbours 3 O at 1.28–1.29 Å
C ×1 at 0.7792 0.0172 0.6158; neighbours 3 O at 1.27–1.30 Å
C ×1 at 0.2584 0.9639 0.3797; neighbours 3 O at 1.27–1.30 Å
C ×1 at 0.2520 0.9700 0.8837; neighbours 3 O at 1.27–1.30 Å
O ×1 at 0.2951 0.1087 0.3655; neighbours 1 C at 1.28 Å, 1 Li at 1.94 Å, 3 Na at 2.34–2.67 Å
O ×1 at 0.2414 0.1173 0.8711; neighbours 1 C at 1.28 Å, 2 Li at 2.02–2.04 Å, 2 Na at 2.40–2.60 Å
O ×1 at 0.6649 0.0614 0.0049; neighbours 1 C at 1.28 Å, 1 Li at 1.95 Å
O ×1 at 0.8476 0.0364 0.4973; neighbours 1 C at 1.27 Å, 1 Li at 1.94 Å, 1 Na at 2.27 Å
O ×1 at 0.8187 0.1293 0.1976; neighbours 1 C at 1.29 Å, 1 Mn at 2.13 Å, 2 Na at 2.39–2.70 Å
O ×1 at 0.6796 0.1245 0.6769; neighbours 1 C at 1.30 Å, 1 Mn at 2.09 Å, 1 Na at 2.45 Å, 1 Li at 2.48 Å
O ×1 at 0.0745 0.3506 0.0729; neighbours 1 P at 1.53 Å, 1 Li at 1.96 Å, 1 Mn at 2.11 Å, 1 Na at 2.46 Å
O ×1 at 0.4389 0.3379 0.1093; neighbours 1 P at 1.54 Å, 1 Li at 2.05 Å, 1 Mn at 2.12 Å, 1 Na at 2.54 Å
O ×1 at 0.0427 0.3266 0.6324; neighbours 1 P at 1.53 Å, 1 Mn at 2.12 Å, 1 Li at 2.47 Å, 2 Na at 2.53–2.73 Å
O ×1 at 0.4071 0.3516 0.5807; neighbours 1 P at 1.53 Å, 1 Li at 1.94 Å, 1 Mn at 2.13 Å, 1 Na at 2.35 Å
O ×1 at 0.2196 0.4278 0.3003; neighbours 1 P at 1.54 Å, 1 Li at 1.99 Å, 1 Mn at 2.15 Å, 1 Na at 2.36 Å
O ×1 at 0.7252 0.4081 0.4022; neighbours 1 P at 1.55 Å, 1 Li at 2.09 Å, 1 Mn at 2.18 Å, 1 Na at 2.31 Å
O ×1 at 0.2808 0.4323 0.8088; neighbours 1 P at 1.55 Å, 2 Li at 2.01–2.07 Å, 1 Mn at 2.14 Å
O ×1 at 0.7348 0.4011 0.8972; neighbours 1 P at 1.55 Å, 2 Li at 2.05–2.31 Å, 1 Mn at 2.16 Å
O ×1 at 0.2763 0.6037 0.1064; neighbours 1 P at 1.54 Å, 2 Li at 2.10–2.30 Å, 1 Mn at 2.19 Å
O ×1 at 0.7740 0.5698 0.1969; neighbours 1 P at 1.54 Å, 2 Li at 1.99–2.36 Å, 1 Mn at 2.10 Å
O ×1 at 0.2088 0.5957 0.6080; neighbours 1 P at 1.54 Å, 1 Li at 2.02 Å, 1 Mn at 2.27 Å, 1 Na at 2.36 Å
O ×1 at 0.7403 0.5755 0.7013; neighbours 1 P at 1.54 Å, 1 Li at 1.97 Å, 1 Mn at 2.08 Å, 1 Na at 2.34 Å
O ×1 at 0.5373 0.6584 0.3782; neighbours 1 P at 1.52 Å, 1 Mn at 2.08 Å, 1 Na at 2.41 Å
O ×1 at 0.9044 0.6734 0.4193; neighbours 1 P at 1.54 Å, 2 Li at 1.99–2.10 Å, 1 Mn at 2.13 Å
O ×1 at 0.5897 0.6739 0.9176; neighbours 1 P at 1.54 Å, 2 Li at 2.00–2.26 Å, 1 Mn at 2.12 Å
O ×1 at 0.9570 0.6437 0.9052; neighbours 1 P at 1.52 Å, 1 Li at 2.03 Å, 1 Mn at 2.08 Å
O ×1 at 0.1688 0.8850 0.2836; neighbours 1 C at 1.30 Å, 1 Li at 2.09 Å, 1 Mn at 2.26 Å, 1 Na at 2.40 Å
O ×1 at 0.3435 0.8890 0.7927; neighbours 1 C at 1.30 Å, 1 Li at 2.12 Å, 1 Mn at 2.25 Å, 2 Na at 2.39–2.46 Å
O ×1 at 0.3013 0.8931 0.4880; neighbours 1 C at 1.27 Å, 2 Na at 2.25 Å, 1 Mn at 2.31 Å
O ×1 at 0.1794 0.8997 0.9857; neighbours 1 C at 1.27 Å, 1 Li at 2.06 Å, 1 Na at 2.24 Å, 1 Mn at 2.34 Å
O ×1 at 0.7545 0.8812 0.1540; neighbours 1 C at 1.29 Å, 3 Li at 1.97–2.06 Å
O ×1 at 0.8007 0.8894 0.6794; neighbours 1 C at 1.29 Å, 2 Li at 1.95–1.98 Å, 1 Na at 2.35 Å
Volume 141.3 Å³ per formula unit, formation energy -693 kcal/mol

Eu3Si2As4
Space group P2_1/c (No. 14), 36 atoms in the conventional cell
Cell: a = 7.489 Å, b = 17.997 Å, c = 7.266 Å, β = 111.70 °
Eu ×4 at 0.2782 0.6849 0.9897; neighbours 6 As at 3.04–3.26 Å, 1 Si at 3.61 Å, 8 Eu at 4.16–4.55 Å
Eu ×4 at 0.2452 0.9357 0.9893; neighbours 6 As at 3.05–3.24 Å, 2 Si at 3.52–3.61 Å, 9 Eu at 4.03–4.52 Å
Eu ×4 at 0.2406 0.4431 0.9961; neighbours 6 As at 3.05–3.17 Å, 2 Si at 3.59–3.76 Å, 9 Eu at 4.03–4.55 Å
Si ×4 at 0.2878 0.1303 0.9719; neighbours 3 As at 2.34–2.43 Å, 1 Si at 2.35 Å, 3 Eu at 3.52–3.61 Å
Si ×4 at 0.1898 0.2604 0.5837; neighbours 1 Si at 2.35 Å, 3 As at 2.38–2.41 Å, 2 Eu at 3.61–3.76 Å
As ×4 at 0.4888 0.4383 0.7422; neighbours 1 Si at 2.34 Å, 5 Eu at 3.04–3.07 Å
As ×4 at 0.4556 0.1865 0.7777; neighbours 2 Si at 2.38–2.43 Å, 4 Eu at 3.11–3.26 Å
As ×4 at 0.0096 0.0691 0.7630; neighbours 1 Si at 2.35 Å, 5 Eu at 3.05–3.10 Å
As ×4 at 0.0078 0.3014 0.7775; neighbours 2 Si at 2.41 Å, 4 Eu at 3.11–3.24 Å
Volume 227.5 Å³ per formula unit, formation energy -201 kcal/mol

Fe2W4S2O9
Space group P-1 (No. 2), 34 atoms in the conventional cell
Cell: a = 5.095 Å, b = 8.720 Å, c = 10.049 Å, α = 71.11 °, β = 80.93 °, γ = 86.10 °
Fe ×2 at 0.0088 0.0082 0.2529; neighbours 2 O at 2.02–2.28 Å, 5 W at 2.47–2.83 Å
Fe ×2 at 0.7657 0.2176 0.4865; neighbours 4 O at 1.92–2.43 Å, 2 W at 2.71–2.73 Å
W ×2 at 0.2820 0.1892 0.0422; neighbours 3 O at 2.23–2.28 Å, 1 Fe at 2.47 Å, 2 W at 2.48–2.65 Å
W ×2 at 0.7696 0.0771 0.9888; neighbours 1 O at 2.19 Å, 4 W at 2.48–2.65 Å, 1 Fe at 2.81 Å
W ×2 at 0.5805 0.9124 0.6242; neighbours 2 O at 1.85–2.12 Å, 2 W at 2.48–2.69 Å, 3 Fe at 2.71–2.82 Å
W ×2 at 0.5459 0.8983 0.2369; neighbours 2 O at 2.22–2.25 Å, 2 W at 2.48–2.60 Å, 2 Fe at 2.65–2.83 Å
S ×2 at 0.7269 0.4071 0.1517; neighbours 4 O at 1.44–1.54 Å
S ×2 at 0.9166 0.3684 0.6934; neighbours 4 O at 1.42–1.53 Å
O ×2 at 0.9423 0.8666 0.6159; neighbours 1 W at 1.85 Å, 2 Fe at 1.92–2.02 Å
O ×2 at 0.9862 0.5338 0.6266; neighbours 1 S at 1.42 Å, 1 Fe at 2.43 Å
O ×2 at 0.5723 0.3553 0.0658; neighbours 1 S at 1.44 Å, 1 W at 2.23 Å
O ×2 at 0.1492 0.6761 0.1525; neighbours 1 S at 1.46 Å, 1 W at 2.19 Å
O ×2 at 0.3271 0.6691 0.3607; neighbours 1 S at 1.53 Å, 1 Fe at 2.06 Å, 1 W at 2.25 Å
O ×2 at 0.6052 0.3159 0.3048; neighbours 1 S at 1.54 Å, 1 Fe at 2.02 Å, 1 W at 2.12 Å
O ×2 at 0.0077 0.3644 0.1275; neighbours 1 S at 1.46 Å, 1 W at 2.28 Å
O ×2 at 0.6911 0.5787 0.1383; neighbours 1 S at 1.46 Å, 1 W at 2.23 Å
O ×2 at 0.8684 0.7471 0.3431; neighbours 1 S at 1.52 Å, 1 W at 2.22 Å, 1 Fe at 2.28 Å
Volume 208.5 Å³ per formula unit, formation energy -318 kcal/mol